## Relaxed crystal structures (calculated, ±0.03 eV/atom)

Na3CoCPO7
Space group P2_1/m (No. 11), 26 atoms in the conventional cell
Cell: a = 5.099 Å, b = 6.590 Å, c = 8.830 Å, β = 90.66 °
Na ×2 at 0.7335 0.7500 0.5817; neighbours 6 O at 2.32–2.68 Å
Na ×4 at 0.2503 0.9955 0.7657; neighbours 7 O at 2.28–2.78 Å
Co ×2 at 0.7209 0.2500 0.8518; neighbours 6 O at 2.04–2.25 Å
P ×2 at 0.7939 0.7500 0.9143; neighbours 4 O at 1.53–1.55 Å
C ×2 at 0.7738 0.2500 0.5622; neighbours 3 O at 1.28 Å
O ×2 at 0.5478 0.2500 0.6261; neighbours 1 C at 1.29 Å, 1 Co at 2.17 Å, 3 Na at 2.32–2.58 Å
O ×2 at 0.2084 0.7500 0.5821; neighbours 1 C at 1.28 Å, 4 Na at 2.30–2.68 Å
O ×2 at 0.9804 0.2500 0.6475; neighbours 1 C at 1.29 Å, 1 Co at 2.25 Å, 3 Na at 2.40–2.51 Å
O ×2 at 0.3438 0.2500 0.9331; neighbours 1 P at 1.53 Å, 1 Co at 2.06 Å, 2 Na at 2.28 Å
O ×2 at 0.0937 0.7500 0.9425; neighbours 1 P at 1.55 Å, 1 Co at 2.04 Å, 2 Na at 2.39 Å
O ×4 at 0.7197 0.9365 0.8176; neighbours 1 P at 1.54 Å, 1 Co at 2.09 Å, 3 Na at 2.42–2.78 Å
Volume 148.3 Å³ per formula unit, formation energy -2.148 eV/atom

Na3CoCPO7
Space group P2_1/m (No. 11), 26 atoms in the conventional cell
Cell: a = 5.238 Å, b = 6.499 Å, c = 8.782 Å, β = 90.46 °
Na ×2 at 0.0000 0.5000 0.0000; neighbours 6 O at 2.29–2.39 Å
Na ×2 at 0.5610 0.7500 0.1596; neighbours 5 O at 2.21–2.59 Å
Na ×2 at 0.5000 0.5000 0.5000; neighbours 6 O at 2.27–2.60 Å
Co ×2 at 0.9589 0.2500 0.2890; neighbours 6 O at 2.00–2.47 Å
P ×2 at 0.0177 0.7500 0.3452; neighbours 4 O at 1.52–1.55 Å
C ×2 at 0.5003 0.2500 0.1605; neighbours 3 O at 1.27–1.29 Å
O ×2 at 0.6809 0.2500 0.0609; neighbours 1 C at 1.29 Å, 3 Na at 2.31–2.39 Å, 1 Co at 2.47 Å
O ×2 at 0.2648 0.2500 0.1152; neighbours 1 C at 1.29 Å, 1 Co at 2.22 Å, 3 Na at 2.36–2.59 Å
O ×4 at 0.9218 0.9381 0.2525; neighbours 1 P at 1.55 Å, 1 Co at 2.06 Å, 2 Na at 2.29–2.39 Å
O ×2 at 0.5577 0.2500 0.3016; neighbours 1 C at 1.27 Å, 1 Co at 2.11 Å, 2 Na at 2.40 Å
O ×2 at 0.3066 0.7500 0.3594; neighbours 1 P at 1.52 Å, 3 Na at 2.21–2.27 Å
O ×2 at 0.8874 0.7500 0.5017; neighbours 1 P at 1.54 Å, 1 Co at 2.00 Å, 2 Na at 2.60 Å
Volume 149.5 Å³ per formula unit, formation energy -2.126 eV/atom

Na4Co2C4PO16
Space group C2/c (No. 15), 108 atoms in the conventional cell
Cell: a = 13.195 Å, b = 13.332 Å, c = 9.428 Å, β = 134.23 °
Na ×8 at 0.7138 0.8285 0.0912; neighbours 7 O at 2.23–2.95 Å
Na ×8 at 0.8434 0.9195 0.8411; neighbours 7 O at 2.22–2.92 Å
Co ×4 at 0.7500 0.7500 0.5000; neighbours 6 O at 1.88–1.92 Å
Co ×4 at 0.0000 0.5000 0.0000; neighbours 6 O at 1.92 Å
P ×4 at 0.0000 0.1240 0.7500; neighbours 4 O at 1.50–1.55 Å
C ×8 at 0.1693 0.5397 0.9124; neighbours 3 O at 1.27–1.29 Å
C ×8 at 0.9987 0.7136 0.5780; neighbours 3 O at 1.28–1.30 Å
O ×8 at 0.1104 0.4765 0.9393; neighbours 1 C at 1.29 Å, 1 Co at 1.93 Å, 1 Na at 2.25 Å
O ×8 at 0.0481 0.0463 0.6844; neighbours 1 P at 1.55 Å, 3 Na at 2.33–2.80 Å
O ×8 at 0.2391 0.6123 0.0328; neighbours 1 C at 1.27 Å, 1 Co at 1.88 Å, 1 Na at 2.22 Å
O ×8 at 0.9534 0.6407 0.4570; neighbours 1 C at 1.29 Å, 1 Co at 1.93 Å, 2 Na at 2.74–2.92 Å
O ×8 at 0.1655 0.4746 0.2735; neighbours 1 C at 1.29 Å, 1 Co at 1.92 Å, 2 Na at 2.41–2.95 Å
O ×8 at 0.6231 0.6842 0.9247; neighbours 1 P at 1.50 Å, 3 Na at 2.23–2.37 Å
O ×8 at 0.8665 0.2716 0.2776; neighbours 1 C at 1.30 Å, 1 Co at 1.92 Å, 2 Na at 2.25–2.68 Å
O ×8 at 0.9131 0.7776 0.5469; neighbours 1 C at 1.28 Å, 1 Co at 1.91 Å
Volume 297.1 Å³ per formula unit, formation energy -1.671 eV/atom